## Crystal structure (computed, ±1.5 kcal/mol per atom)

Pu2Ni2In
Space group P4/mbm (No. 127), 10 atoms in the conventional cell
Cell: a = 7.308 Å, c = 3.690 Å
Pu ×4 at 0.1735 0.6735 0.5000
In ×2 at 0.5000 0.5000 0.0000
Ni ×4 at 0.8762 0.6238 0.0000
Volume 98.5 Å³ per formula unit, formation energy -47 kcal/mol
Same arrangement of atoms: Np2Ni2In, MgDy2Pd2, Sm2Au2Cd, Tm2Pd2Cd